## Crystal structures of ZnNiBiO5 (computed, machine-learned potential, ±1.2 kcal/mol)

a) P2_1/c, 105.8 Å³ per formula unit, relative energy 1.2 kcal/mol; a = 5.139 Å, b = 9.865 Å, c = 8.604 Å, β = 104.0 °
   Zn (0.014, 0.138, 0.640): 4 O at 1.94–2.00 Å
   Ni (0.611, 0.400, 0.419): 5 O at 1.85–1.99 Å
   Bi (0.542, 0.895, 0.653): 6 O at 2.02–2.13 Å
   O (0.431, 0.937, 0.871): 2 Ni at 1.85–1.91 Å, 1 Bi at 2.13 Å
   O (0.800, 0.046, 0.772): 1 Ni at 1.85 Å, 1 Zn at 1.98 Å, 1 Bi at 2.09 Å
   O (0.712, 0.791, 0.182): 1 Zn at 1.94 Å, 1 Ni at 1.99 Å, 1 Bi at 2.02 Å
   O (0.274, 0.453, 0.035): 1 Zn at 2.00 Å, 2 Bi at 2.12–2.13 Å
   O (0.224, 0.732, 0.040): 1 Ni at 1.86 Å, 1 Zn at 1.96 Å, 1 Bi at 2.10 Å

b) Pbca, 94.2 Å³ per formula unit, relative energy 0.0 kcal/mol; a = 5.097 Å, b = 15.014 Å, c = 9.852 Å
   Zn (0.487, 1.000, 0.860): 5 O at 1.94–2.14 Å
   Ni (0.872, 0.137, 0.835): 6 O at 1.84–2.11 Å
   Bi (0.250, 0.693, 0.370): 7 O at 2.11–2.40 Å
   O (0.535, 0.215, 0.794): 2 Ni at 1.92–2.11 Å, 2 Bi at 2.14–2.40 Å
   O (0.292, 0.581, 0.509): 1 Ni at 1.94 Å, 2 Zn at 2.10–2.14 Å, 1 Bi at 2.18 Å
   O (0.581, 0.623, 0.296): 1 Zn at 2.01 Å, 2 Bi at 2.11 Å
   O (0.692, 0.065, 0.714): 2 Ni at 1.85–2.02 Å, 2 Zn at 1.94–2.03 Å
   O (0.034, 0.295, 0.466): 1 Ni at 1.84 Å, 2 Bi at 2.12–2.17 Å

## Crystal structures of Mg6ZnBi (±5 kJ/mol)

A) Amm2, 179.5 Å³ per formula unit, relative energy 0.0 kJ/mol
   Mg: 1 Zn at 2.86 Å, 8 Mg at 3.07–3.23 Å, 2 Bi at 3.15 Å
   Mg: 2 Zn at 3.14 Å, 10 Mg at 3.15–3.22 Å
   Mg: 2 Zn at 3.03 Å, 8 Mg at 3.04–3.25 Å, 2 Bi at 3.16–3.24 Å
   Mg: 2 Bi at 3.11 Å, 10 Mg at 3.14–3.25 Å
   Zn: 8 Mg at 2.86–3.14 Å
   Bi: 10 Mg at 3.11–3.24 Å

B) Amm2, 179.2 Å³ per formula unit, relative energy 5.3 kJ/mol
   Mg: 2 Zn at 3.08–3.23 Å, 8 Mg at 3.13–3.31 Å, 2 Bi at 3.15 Å
   Mg: 7 Mg at 3.05–3.24 Å, 2 Zn at 3.09 Å, 2 Bi at 3.19 Å
   Mg: 10 Mg at 3.07–3.30 Å, 2 Zn at 3.07 Å
   Mg: 10 Mg at 3.07–3.30 Å, 2 Bi at 3.15 Å
   Zn: 10 Mg at 3.07–3.23 Å, 2 Bi at 3.30 Å
   Bi: 10 Mg at 3.15–3.19 Å, 2 Zn at 3.30 Å

## Crystal structures of ZnBi2O4

a) P1, 102.1 Å³ per formula unit, energy above the lowest 86.8 kJ/mol; a = 3.458 Å, b = 5.485 Å, c = 11.352 Å, α = 89.4 °, β = 87.7 °, γ = 71.7 °
   Zn: 4 O at 1.98–2.07 Å
   Bi: 6 O at 2.09–2.82 Å
   O: 0 to 2 Zn at 1.98–2.07 Å, 2 to 4 Bi at 2.09–2.82 Å
b) Pbcm, 100.3 Å³ per formula unit, energy above the lowest 96.9 kJ/mol; a = 3.423 Å, b = 10.369 Å, c = 11.305 Å
   Zn: 4 O at 2.01–2.08 Å
   Bi: 6 O at 2.13–2.69 Å
   O: 0 to 2 Zn at 2.01–2.08 Å, 2 to 4 Bi at 2.13–2.69 Å
c) P2_1/c, 112.0 Å³ per formula unit, energy above the lowest 55.5 kJ/mol; a = 3.521 Å, b = 11.854 Å, c = 10.977 Å, β = 102.2 °
   Zn: 4 O at 1.97–2.01 Å
   Bi: 5 to 6 O at 2.11–2.75 Å
   O: 1 to 4 Bi at 2.11–2.75 Å, 0 to 2 Zn at 1.97–2.01 Å
d) P1, 109.7 Å³ per formula unit, energy above the lowest 43.0 kJ/mol; a = 6.557 Å, b = 6.917 Å, c = 15.565 Å, α = 84.7 °, β = 84.7 °, γ = 69.8 °
   Zn: 4 to 5 O at 1.91–2.18 Å
   Bi: 3 to 6 O at 2.05–2.91 Å
   O: 0 to 2 Zn at 1.91–2.18 Å, 1 to 3 Bi at 2.05–2.91 Å
e) Cc, 112.2 Å³ per formula unit, energy above the lowest 56.8 kJ/mol; a = 9.151 Å, b = 10.256 Å, c = 6.099 Å, β = 128.3 °
   Zn: 5 O at 1.97–2.17 Å
   Bi: 3 to 5 O at 2.05–2.90 Å
   O: 0 to 2 Zn at 1.97–2.17 Å, 1 to 3 Bi at 2.05–2.90 Å
f) P1, 107.7 Å³ per formula unit, energy above the lowest 5.0 kJ/mol; a = 5.937 Å, b = 6.188 Å, c = 6.915 Å, α = 80.7 °, β = 65.9 °, γ = 68.2 °
   Zn: 5 O at 2.01–2.15 Å
   Bi: 4 to 5 O at 2.06–2.91 Å
   O: 1 to 2 Zn at 2.01–2.15 Å, 1 to 3 Bi at 2.06–2.91 Å
g) C2/m, 103.4 Å³ per formula unit, energy above the lowest 0.0 kJ/mol; a = 10.240 Å, b = 3.380 Å, c = 6.656 Å, β = 116.1 °
   Zn: 6 O at 2.02–2.23 Å
   Bi: 6 O at 2.12–2.68 Å
   O: 1 to 2 Zn at 2.02–2.23 Å, 3 Bi at 2.12–2.68 Å
h) Fd-3m, 107.6 Å³ per formula unit, energy above the lowest 155.8 kJ/mol; a = 9.514 Å
   Zn: 4 O at 2.04 Å
   Bi: 6 O at 2.39 Å
   O: 1 Zn at 2.04 Å, 3 Bi at 2.39 Å

## Reactions of RbBr with bromides of group 3 (±7 kJ/mol)

| element | reaction | reaction energy per formula unit formed (kJ/mol) |
| --- | --- | --- |
| Sc | ScBr3 + 3 RbBr → Rb3ScBr6 | -22 |
| Y | YBr3 + 3 RbBr → Rb3YBr6 | 36 |
| La | LaBr3 + 3 RbBr → Rb3LaBr6 | 3 |

## Crystal structures of Br2 (±7 meV/atom)

A) C2/m, 63.4 Å³ per formula unit, relative energy 271 meV/atom
   Br: 2 to 4 Br at 2.62 Å

B) Immm, 58.3 Å³ per formula unit, relative energy 231 meV/atom
   Br: 2 Br at 2.55 Å

C) Cmce, 63.1 Å³ per formula unit, relative energy 0 meV/atom
   Br: 1 Br at 2.30 Å

D) P-1, 68.8 Å³ per formula unit, relative energy 33 meV/atom
   Br: 1 Br at 2.30 Å

## Relaxed crystal structures (±0.03 eV per atom)

Na3TbBr6
Space group P2_1/c (No. 14), 20 atoms in the conventional cell
Cell: a = 7.110 Å, b = 7.652 Å, c = 12.707 Å, β = 122.94 °
Na ×2 at 0.5000 0.5000 0.5000; neighbours 6 Br at 2.85–3.00 Å
Na ×4 at 0.7065 0.0896 0.7403; neighbours 7 Br at 2.95–3.66 Å
Tb ×2 at 0.0000 0.5000 0.0000; neighbours 6 Br at 2.78–2.81 Å
Br ×4 at 0.7533 0.8107 0.9204; neighbours 1 Tb at 2.80 Å, 3 Na at 2.89–3.23 Å
Br ×4 at 0.9061 0.4370 0.7579; neighbours 1 Tb at 2.81 Å, 3 Na at 2.96–3.00 Å
Br ×4 at 0.6096 0.3206 0.9315; neighbours 1 Tb at 2.78 Å, 4 Na at 2.85–3.66 Å
Volume 290.1 Å³ per formula unit, formation energy -19.43 eV per formula unit

Na3YBr6
Space group Fm-3m (No. 225), 40 atoms in the conventional cell
Cell: a = 11.067 Å
Na ×8 at 0.2500 0.2500 0.7500
Na ×4 at 0.0000 0.0000 0.5000; neighbours 6 Br at 2.79 Å
Y ×4 at 0.5000 0.5000 0.0000; neighbours 6 Br at 2.74 Å
Br ×24 at 0.7478 0.0000 0.5000; neighbours 1 Y at 2.74 Å, 1 Na at 2.79 Å
Volume 338.9 Å³ per formula unit, formation energy -18.02 eV per formula unit

Na2ZnBr4
Space group Pnma (No. 62), 28 atoms in the conventional cell
Cell: a = 14.318 Å, b = 8.435 Å, c = 6.698 Å
Na ×4 at 0.5000 0.5000 0.5000; neighbours 6 Br at 2.90–2.95 Å
Na ×4 at 0.2304 0.2500 0.5103; neighbours 6 Br at 2.89–3.00 Å
Zn ×4 at 0.4090 0.2500 0.0936; neighbours 4 Br at 2.38–2.43 Å
Br ×4 at 0.4085 0.2500 0.7383; neighbours 1 Zn at 2.38 Å, 3 Na at 2.95–2.97 Å
Br ×4 at 0.0652 0.2500 0.2635; neighbours 1 Zn at 2.43 Å, 3 Na at 2.89–2.90 Å
Br ×8 at 0.3329 0.4769 0.2448; neighbours 1 Zn at 2.42 Å, 3 Na at 2.93–3.00 Å
Volume 202.2 Å³ per formula unit, formation energy -10.71 eV per formula unit

NbBr5
Space group P-1 (No. 2), 12 atoms in the conventional cell
Cell: a = 6.410 Å, b = 7.009 Å, c = 9.545 Å, α = 109.10 °, β = 90.86 °, γ = 116.11 °
Nb ×2 at 0.6081 0.2238 0.7250; neighbours 6 Br at 2.41–2.72 Å
Br ×2 at 0.8104 0.0035 0.7470; neighbours 1 Nb at 2.46 Å
Br ×2 at 0.2503 0.8118 0.5452; neighbours 2 Nb at 2.71 Å
Br ×2 at 0.5774 0.8132 0.0607; neighbours 1 Nb at 2.41 Å
Br ×2 at 0.6242 0.6164 0.3522; neighbours 1 Nb at 2.45 Å
Br ×2 at 0.0404 0.4118 0.1643; neighbours 1 Nb at 2.41 Å
Volume 178.7 Å³ per formula unit, formation energy -5.55 eV per formula unit

NbBr3O
Space group P-42_1m (No. 113), 20 atoms in the conventional cell
Cell: a = 11.474 Å, c = 3.928 Å
Nb ×4 at 0.1258 0.3742 0.6917; neighbours 2 O at 1.76–2.18 Å, 4 Br at 2.43–2.69 Å
Br ×4 at 0.6059 0.8941 0.2338; neighbours 2 Nb at 2.69 Å
Br ×8 at 0.8351 0.1045 0.2447; neighbours 1 Nb at 2.43 Å
O ×4 at 0.8832 0.6168 0.2458; neighbours 2 Nb at 1.76–2.18 Å
Volume 129.3 Å³ per formula unit, formation energy -7.47 eV per formula unit

NbBr2O
Space group C2 (No. 5), 16 atoms in the conventional cell
Cell: a = 13.789 Å, b = 3.907 Å, c = 6.982 Å, β = 105.63 °
Nb ×4 at 0.4997 0.4980 0.7154; neighbours 2 O at 1.78–2.12 Å, 4 Br at 2.57–2.67 Å
Br ×4 at 0.3673 0.5571 0.9302; neighbours 2 Nb at 2.66 Å
Br ×4 at 0.3437 0.5493 0.4155; neighbours 2 Nb at 2.57 Å
O ×4 at 0.4994 0.0417 0.7192; neighbours 2 Nb at 1.78–2.12 Å
Volume 90.6 Å³ per formula unit, formation energy -6.90 eV per formula unit

NbBr6O2
Space group P1 (No. 1), 18 atoms in the conventional cell
Cell: a = 6.686 Å, b = 7.161 Å, c = 11.592 Å, α = 76.03 °, β = 86.52 °, γ = 81.31 °
Nb ×1 at 0.9024 0.0914 0.4323; neighbours 5 Br at 2.42–2.66 Å
Nb ×1 at 0.6028 0.3401 0.5686; neighbours 5 Br at 2.41–2.66 Å
Br ×1 at 0.7882 0.1583 0.9899; neighbours 1 Br at 2.29 Å
Br ×1 at 0.9890 0.9673 0.8833; neighbours 1 Br at 2.29 Å
Br ×1 at 0.9132 0.8469 0.3107; neighbours 1 Nb at 2.49 Å
Br ×1 at 0.0239 0.3266 0.2645; neighbours 1 Nb at 2.43 Å
Br ×1 at 0.4795 0.1015 0.7327; neighbours 1 Nb at 2.43 Å
Br ×1 at 0.4963 0.4508 0.1160; neighbours 1 Br at 2.30 Å
Br ×1 at 0.7054 0.6629 0.0120; neighbours 1 Br at 2.30 Å
Br ×1 at 0.9736 0.3399 0.5566; neighbours 2 Nb at 2.47–2.66 Å
Br ×1 at 0.4330 0.5846 0.4101; neighbours 1 Nb at 2.41 Å
Br ×1 at 0.5939 0.5776 0.6949; neighbours 1 Nb at 2.49 Å
Br ×1 at 0.0721 0.8497 0.5935; neighbours 1 Nb at 2.42 Å
Br ×1 at 0.5312 0.0952 0.4408; neighbours 2 Nb at 2.47–2.66 Å
O ×1 at 0.1958 0.4168 0.9052; neighbours 1 O at 1.21 Å
O ×1 at 0.0988 0.4664 0.8157; neighbours 1 O at 1.21 Å
O ×1 at 0.3020 0.0036 0.0922; neighbours 1 O at 1.21 Å
O ×1 at 0.3991 0.9699 0.1812; neighbours 1 O at 1.21 Å
Volume 266.1 Å³ per formula unit, formation energy -4.32 eV per formula unit

NbTe7Br5O
Space group Pcca (No. 54), 56 atoms in the conventional cell
Cell: a = 26.182 Å, b = 8.287 Å, c = 7.946 Å
Nb ×4 at 0.7500 0.5000 0.2129; neighbours 2 O at 1.75–2.22 Å, 4 Br at 2.53 Å
Te ×8 at 0.5770 0.2495 0.4316; neighbours 3 Te at 2.76–2.94 Å
Te ×8 at 0.3561 0.9983 0.4961; neighbours 2 Te at 2.76 Å
Te ×8 at 0.0773 0.2479 0.9287; neighbours 3 Te at 2.76–2.94 Å
Te ×4 at 0.5000 0.0000 0.5000; neighbours 4 Te at 2.94 Å
Br ×8 at 0.6563 0.5691 0.2512; neighbours 1 Nb at 2.54 Å
Br ×4 at 0.5000 0.4674 0.7500
Br ×8 at 0.7705 0.2034 0.7508; neighbours 1 Nb at 2.53 Å
O ×4 at 0.7500 0.5000 0.4928; neighbours 2 Nb at 1.75–2.22 Å
Volume 431.0 Å³ per formula unit, formation energy -8.39 eV per formula unit